Relaxed crystal structures (computed, ±0.07 eV per atom)

Li5CuP2O8
Space group P1 (No. 1), 32 atoms in the conventional cell
Cell: a = 5.209 Å, b = 6.126 Å, c = 9.803 Å, α = 89.88 °, β = 89.78 °, γ = 89.59 °
Li ×1 at 0.1636 0.9983 0.2549
Li ×1 at 0.1537 0.0015 0.7533
Li ×1 at 0.3303 0.2390 0.5034
Li ×1 at 0.3235 0.2561 0.0025
Li ×1 at 0.6704 0.2505 0.7525
Li ×1 at 0.6763 0.2547 0.2570
Li ×1 at 0.8408 0.4961 0.5070
Li ×1 at 0.6773 0.7456 0.2617
Li ×1 at 0.6735 0.7524 0.7496
Li ×1 at 0.3292 0.7500 0.5052
Cu ×1 at 0.8062 0.5099 0.9978
Cu ×1 at 0.3360 0.7392 0.9924
P ×1 at 0.8275 0.0094 0.0042
P ×1 at 0.8281 0.9984 0.5007
P ×1 at 0.1739 0.4973 0.7408
P ×1 at 0.1775 0.4961 0.2587
O ×1 at 0.8246 0.0010 0.3439
O ×1 at 0.1071 0.9968 0.5524
O ×1 at 0.8171 0.0001 0.8474
O ×1 at 0.1061 0.0177 0.0539
O ×1 at 0.6878 0.2033 0.5552
O ×1 at 0.6769 0.2105 0.0560
O ×1 at 0.3095 0.2946 0.8004
O ×1 at 0.3177 0.2889 0.3096
O ×1 at 0.1803 0.4918 0.1017
O ×1 at 0.8975 0.4974 0.3098
O ×1 at 0.1855 0.4916 0.5847
O ×1 at 0.8899 0.5011 0.7860
O ×1 at 0.3157 0.7030 0.3084
O ×1 at 0.3095 0.7087 0.7870
O ×1 at 0.6895 0.7920 0.5522
O ×1 at 0.6976 0.8068 0.0671
Volume 156.4 Å³ per formula unit, formation energy -39.82 eV per formula unit

MgMo3WTe2Se4S2
Space group P1 (No. 1), 13 atoms in the conventional cell
Cell: a = 3.298 Å, b = 3.298 Å, c = 28.818 Å, α = 90.03 °, β = 93.24 °, γ = 120.00 °
Mg ×1 at 0.5792 0.1243 0.1104
Te ×1 at 0.6544 0.1546 0.2189
Te ×1 at 0.7415 0.1985 0.3507
Mo ×1 at 0.1375 0.4020 0.9541
Mo ×1 at 0.8524 0.2508 0.5217
Mo ×1 at 0.3231 0.9959 0.7380
W ×1 at 0.0312 0.8432 0.2846
Se ×1 at 0.5090 0.0880 0.0118
Se ×1 at 0.2237 0.9367 0.5793
Se ×1 at 0.4327 0.0494 0.8964
Se ×1 at 0.1477 0.8981 0.4640
S ×1 at 0.9549 0.3115 0.6853
S ×1 at 0.0246 0.3469 0.7908
Volume 270.8 Å³ per formula unit, formation energy -7.12 eV per formula unit

Na6Si7Ge8S5O48
Space group P1 (No. 1), 222 atoms in the conventional cell
Cell: a = 8.391 Å, b = 14.482 Å, c = 21.630 Å, α = 89.14 °, β = 89.76 °, γ = 89.30 °
Na: neighbours 5 to 8 O at 2.23–2.99 Å
Si: neighbours 4 O at 1.58–1.67 Å
Ge: neighbours 4 to 6 O at 1.70–2.17 Å
S: neighbours 4 O at 1.41–1.53 Å
O: neighbours 0 to 1 Si at 1.58–1.67 Å, 0 to 1 Ge at 1.70–2.17 Å, 0 to 2 Na at 2.23–2.99 Å, 0 to 1 S at 1.41–1.53 Å
Volume 876.0 Å³ per formula unit, formation energy -160.24 eV per formula unit

Li2CrSiO4
Space group Pca2_1 (No. 29), 64 atoms in the conventional cell
Cell: a = 10.461 Å, b = 5.031 Å, c = 12.729 Å
Li ×4 at 0.0218 0.9767 0.0443
Li ×4 at 0.9628 0.5486 0.4355
Li ×4 at 0.1613 0.0937 0.6849
Li ×4 at 0.2154 0.5038 0.7881
Cr ×4 at 0.0610 0.9594 0.2973
Cr ×4 at 0.2836 0.5393 0.0195
Si ×4 at 0.0230 0.4873 0.1734
Si ×4 at 0.2404 0.9961 0.9215
O ×4 at 0.0434 0.3675 0.7761
O ×4 at 0.0118 0.8314 0.6780
O ×4 at 0.0527 0.3822 0.5722
O ×4 at 0.1563 0.7261 0.9182
O ×4 at 0.2300 0.1362 0.3095
O ×4 at 0.1715 0.5802 0.1720
O ×4 at 0.1170 0.8671 0.4528
O ×4 at 0.1778 0.1980 0.0043
Volume 83.7 Å³ per formula unit, formation energy -19.91 eV per formula unit

Na6Mg7GeS12O48
Space group P1 (No. 1), 222 atoms in the conventional cell
Cell: a = 8.528 Å, b = 14.803 Å, c = 21.651 Å, α = 89.95 °, β = 89.90 °, γ = 89.93 °
Na: neighbours 5 to 10 O at 2.29–3.05 Å
Mg: neighbours 6 O at 1.96–2.17 Å
Ge: neighbours 6 O at 1.85–1.91 Å
S: neighbours 4 O at 1.43–1.54 Å
O: neighbours 1 S at 1.43–1.54 Å, 0 to 1 Mg at 1.96–2.17 Å, 0 to 3 Na at 2.29–3.05 Å, 0 to 1 Ge at 1.85–1.91 Å
Volume 911.1 Å³ per formula unit, formation energy -155.88 eV per formula unit

UGe2
Space group Cmcm (No. 63), 12 atoms in the conventional cell
Cell: a = 4.051 Å, b = 15.753 Å, c = 3.885 Å
U ×4 at 0.0000 0.3958 0.2500
Ge ×4 at 0.0000 0.0542 0.2500
Ge ×4 at 0.0000 0.2489 0.7500
Volume 62.0 Å³ per formula unit, formation energy -1.27 eV per formula unit

Tb2Te3
Space group Fddd (No. 70), 80 atoms in the conventional cell, origin choice 2
Cell: a = 8.648 Å, b = 12.211 Å, c = 25.913 Å
Tb ×16 at 0.6250 0.6250 0.7081
Tb ×16 at 0.1250 0.1250 0.3748
Te ×16 at 0.3786 0.1250 0.6250
Te ×32 at 0.3749 0.1237 0.2917
Volume 171.0 Å³ per formula unit, formation energy -8.16 eV per formula unit

PmSmTl2
Space group Fm-3m (No. 225), 16 atoms in the conventional cell
Cell: a = 7.628 Å
Pm ×4 at 0.5000 0.0000 0.0000
Sm ×4 at 0.0000 0.0000 0.0000
Tl ×8 at 0.7500 0.7500 0.7500
Volume 111.0 Å³ per formula unit, formation energy -2.28 eV per formula unit